Crystal structure (computed, from a machine-learned potential, ±0.05 eV/atom)

### SrAlH3
Space group Cm (No. 8), 10 atoms in the conventional cell
Cell: a = 6.109 Å, b = 6.043 Å, c = 4.396 Å, β = 103.68 °
Sr ×2 at 0.5701 0.0000 0.6200; neighbours 6 H at 2.39–2.52 Å
Al ×2 at 0.1170 0.0000 0.0940; neighbours 3 H at 1.70 Å
H ×2 at 0.3853 0.0000 0.0427; neighbours 1 Al at 1.71 Å, 2 Sr at 2.39–2.52 Å
H ×4 at 0.2125 0.8049 0.3719; neighbours 1 Al at 1.70 Å, 2 Sr at 2.41–2.49 Å
Volume 78.8 Å³ per formula unit, formation energy -0.254 eV/atom